Relaxed crystal structures (calculated, from a machine-learned potential, ±0.05 eV/atom)

### RbCdN3
Space group Pm-3m (No. 221), 5 atoms in the conventional cell
Cell: a = 4.578 Å
Rb ×1 at 0.5000 0.5000 0.5000; neighbours 12 N at 3.24 Å
Cd ×1 at 0.0000 0.0000 0.0000; neighbours 6 N at 2.29 Å
N ×3 at 0.5000 0.0000 0.0000; neighbours 2 Cd at 2.29 Å, 4 Rb at 3.24 Å
Volume 95.9 Å³ per formula unit, formation energy 1.921 eV/atom
Same arrangement of atoms: CsTlF3, ThHfO3, CoPaO3, TbVO3

### CdSi7N10
Space group Pc (No. 7), 36 atoms in the conventional cell
Cell: a = 6.730 Å, b = 6.782 Å, c = 9.618 Å, β = 104.83 °
Cd ×2 at 0.9930 0.4698 0.7017; neighbours 4 N at 2.29–2.62 Å
Si ×2 at 0.5437 0.4806 0.8256; neighbours 4 N at 1.69–1.81 Å, 1 Si at 2.54 Å
Si ×2 at 0.3529 0.5228 0.0199; neighbours 4 N at 1.68–1.77 Å, 1 Si at 2.54 Å
Si ×2 at 0.1061 0.8996 0.0722; neighbours 4 N at 1.72–1.74 Å
Si ×2 at 0.6616 0.8655 0.9916; neighbours 4 N at 1.69–1.73 Å
Si ×2 at 0.8460 0.1159 0.8054; neighbours 4 N at 1.71–1.77 Å
Si ×2 at 0.2971 0.1180 0.8815; neighbours 4 N at 1.70–1.72 Å
Si ×2 at 0.4825 0.8691 0.6854; neighbours 4 N at 1.71 Å
N ×2 at 0.7498 0.3474 0.8122; neighbours 2 Si at 1.69–1.71 Å, 1 Cd at 2.32 Å
N ×2 at 0.5591 0.6359 0.9722; neighbours 3 Si at 1.69–1.75 Å
N ×2 at 0.3203 0.3698 0.8662; neighbours 3 Si at 1.72–1.81 Å, 1 Cd at 2.46 Å
N ×2 at 0.1499 0.6579 0.0360; neighbours 2 Si at 1.68–1.72 Å, 1 Cd at 2.29 Å
N ×2 at 0.2867 0.0063 0.7211; neighbours 3 Si at 1.70–1.74 Å
N ×2 at 0.4449 0.6198 0.6720; neighbours 3 Si at 1.71–1.74 Å
N ×2 at 0.8814 0.8934 0.1292; neighbours 3 Si at 1.72–1.77 Å, 1 Cd at 2.62 Å
N ×2 at 0.0757 0.0702 0.9326; neighbours 3 Si at 1.72–1.74 Å
N ×2 at 0.6968 0.9175 0.8233; neighbours 3 Si at 1.71–1.73 Å
N ×2 at 0.4947 0.0401 0.0211; neighbours 3 Si at 1.71 Å
Volume 212.2 Å³ per formula unit, formation energy -0.992 eV/atom

### CdSiN2
Space group Pna2_1 (No. 33), 16 atoms in the conventional cell
Cell: a = 5.367 Å, b = 6.677 Å, c = 5.226 Å
Cd ×4 at 0.5767 0.3762 0.9902; neighbours 4 N at 2.24–2.26 Å
Si ×4 at 0.5634 0.8752 0.9937; neighbours 4 N at 1.73–1.75 Å
N ×4 at 0.6233 0.3315 0.4162; neighbours 2 Si at 1.75 Å, 2 Cd at 2.26 Å
N ×4 at 0.5383 0.9185 0.3219; neighbours 2 Si at 1.73 Å, 2 Cd at 2.24–2.26 Å
Volume 46.8 Å³ per formula unit, formation energy -0.701 eV/atom

### CdSiN2
Space group Pbca (No. 61), 64 atoms in the conventional cell
Cell: a = 5.230 Å, b = 10.464 Å, c = 13.728 Å
Cd ×8 at 0.2254 0.9785 0.9386; neighbours 4 N at 2.21–2.37 Å, 1 Cd at 2.89 Å
Cd ×8 at 0.2947 0.2590 0.8114; neighbours 4 N at 2.22–2.51 Å, 1 Cd at 2.89 Å
Si ×8 at 0.1892 0.0226 0.6873; neighbours 4 N at 1.74–1.75 Å
Si ×8 at 0.2895 0.2775 0.5618; neighbours 4 N at 1.73–1.75 Å
N ×8 at 0.1270 0.4819 0.7879; neighbours 2 Si at 1.74 Å, 2 Cd at 2.21–2.51 Å
N ×8 at 0.1184 0.2677 0.9594; neighbours 2 Si at 1.73–1.75 Å, 2 Cd at 2.23–2.37 Å
N ×8 at 0.2107 0.4368 0.5857; neighbours 2 Si at 1.74 Å, 2 Cd at 2.21–2.35 Å
N ×8 at 0.2042 0.1868 0.6633; neighbours 2 Si at 1.74 Å, 2 Cd at 2.22–2.30 Å
Volume 47.0 Å³ per formula unit, formation energy -0.638 eV/atom


Relaxed crystal structure

### Cd5Si2N6
Space group P-1 (No. 2), 26 atoms in the conventional cell
Cell: a = 5.550 Å, b = 5.576 Å, c = 13.076 Å, α = 87.24 °, β = 89.30 °, γ = 62.25 °
Cd ×2 at 0.4976 0.5342 0.2281
Cd ×2 at 0.8405 0.3311 0.0065
Cd ×2 at 0.6771 0.1992 0.4768
Cd ×2 at 0.1928 0.1378 0.3074
Cd ×2 at 0.8767 0.8635 0.2161
Si ×2 at 0.9466 0.6269 0.4155
Si ×2 at 0.3995 0.0349 0.0867
N ×2 at 0.8162 0.5502 0.3110
N ×2 at 0.4533 0.1869 0.1884
N ×2 at 0.2402 0.3378 0.4698
N ×2 at 0.6924 0.7648 0.0301
N ×2 at 0.0245 0.8889 0.3884
N ×2 at 0.1763 0.9095 0.1174
Volume 178.9 Å³ per formula unit, formation energy -0.072 eV/atom